Relaxed crystal structure (computed, ±1.2 kcal/mol per atom)

Ga2H8P3N3O12
Space group P-1 (No. 2), 56 atoms in the conventional cell
Cell: a = 8.682 Å, b = 8.704 Å, c = 9.011 Å, α = 70.74 °, β = 72.54 °, γ = 71.17 °
Ga ×2 at 0.2408 0.0896 0.9337; neighbours 5 O at 1.85–1.96 Å
Ga ×2 at 0.9224 0.7883 0.6113; neighbours 4 O at 1.81–1.84 Å
P ×2 at 0.5873 0.8563 0.8249; neighbours 4 O at 1.50–1.58 Å
P ×2 at 0.1314 0.4319 0.7009; neighbours 4 O at 1.52–1.53 Å
P ×2 at 0.0194 0.0128 0.7513; neighbours 4 O at 1.51–1.55 Å
H ×2 at 0.5524 0.7367 0.4768; neighbours 1 N at 1.02 Å
H ×2 at 0.2810 0.4533 0.9821; neighbours 1 N at 1.03 Å
H ×2 at 0.3792 0.8937 0.4811; neighbours 1 N at 1.03 Å
H ×2 at 0.1935 0.5867 0.0962; neighbours 1 N at 1.02 Å
H ×2 at 0.4468 0.7728 0.6534; neighbours 1 N at 1.04 Å
H ×2 at 0.1663 0.6463 0.9097; neighbours 1 N at 1.02 Å
H ×2 at 0.3659 0.6928 0.5589; neighbours 1 N at 1.02 Å
H ×2 at 0.3535 0.6273 0.9386; neighbours 1 N at 1.04 Å
N ×2 at 0.6233 0.3633 0.7384
N ×2 at 0.4348 0.7756 0.5412; neighbours 4 H at 1.02–1.04 Å
N ×2 at 0.2492 0.5778 0.9816; neighbours 4 H at 1.02–1.04 Å
O ×2 at 0.1805 0.9999 0.7918; neighbours 1 P at 1.51 Å, 1 Ga at 1.96 Å
O ×2 at 0.0422 0.8438 0.7147; neighbours 1 P at 1.55 Å, 1 Ga at 1.84 Å
O ×2 at 0.8662 0.0457 0.8853; neighbours 1 P at 1.53 Å, 1 Ga at 1.85 Å
O ×2 at 0.9831 0.1577 0.6019; neighbours 1 P at 1.54 Å, 1 Ga at 1.81 Å
O ×2 at 0.4632 0.0258 0.8355; neighbours 1 P at 1.53 Å, 1 Ga at 1.85 Å
O ×2 at 0.9632 0.5603 0.6931; neighbours 1 P at 1.53 Å, 1 Ga at 1.83 Å
O ×2 at 0.7035 0.8978 0.6516; neighbours 1 P at 1.58 Å, 1 Ga at 1.82 Å
O ×2 at 0.0992 0.3006 0.8586; neighbours 1 P at 1.52 Å, 1 Ga at 1.89 Å
O ×2 at 0.5085 0.7215 0.8367; neighbours 1 P at 1.50 Å
O ×2 at 0.2739 0.5095 0.6791; neighbours 1 P at 1.53 Å
O ×2 at 0.6991 0.7952 0.9465; neighbours 1 P at 1.53 Å, 1 Ga at 1.96 Å
O ×2 at 0.2119 0.3591 0.5541; neighbours 1 P at 1.53 Å
Volume 297.0 Å³ per formula unit, formation energy -907 kcal/mol